# Relaxed crystal structures (computed, ±1.2 kcal/mol per atom)

### BeZnS2
Space group R3m (No. 160), 12 atoms in the conventional cell
Cell: a = 3.618 Å, c = 17.877 Å
Be ×3 at 0.0000 0.0000 0.4995
Zn ×3 at 0.3333 0.6667 0.6651
S ×3 at 0.3333 0.6667 0.5354
S ×3 at 0.0000 0.0000 0.3833
Volume 67.6 Å³ per formula unit, formation energy -104 kcal/mol

### BeSc2Tc
Space group Fm-3m (No. 225), 16 atoms in the conventional cell
Cell: a = 6.411 Å
Sc ×8 at 0.7500 0.2500 0.7500
Be ×4 at 0.5000 0.5000 0.5000
Tc ×4 at 0.0000 0.0000 0.0000
Volume 65.9 Å³ per formula unit, formation energy -10 kcal/mol